# Relaxed crystal structures (calculated, machine-learned potential, ±5 kJ/mol per atom)

### Na5Sc3TiP6O24
Space group P1 (No. 1), 117 atoms in the conventional cell
Cell: a = 8.815 Å, b = 8.821 Å, c = 21.779 Å, α = 89.85 °, β = 89.73 °, γ = 60.04 °
Na: neighbours 6 to 8 O at 2.31–3.03 Å
Sc: neighbours 6 O at 1.96–2.18 Å
Ti: neighbours 6 O at 1.84–2.05 Å
P: neighbours 4 O at 1.50–1.58 Å
O: neighbours 1 P at 1.50–1.58 Å, 0 to 1 Sc at 1.96–2.18 Å, 0 to 3 Na at 2.31–3.03 Å, 0 to 1 Ti at 1.84–2.05 Å
Volume 489.1 Å³ per formula unit, formation energy -11126 kJ/mol

### Hf4V
Space group P-1 (No. 2), 10 atoms in the conventional cell
Cell: a = 5.485 Å, b = 5.873 Å, c = 7.477 Å, α = 80.80 °, β = 73.82 °, γ = 63.14 °
Hf ×2 at 0.7742 0.1679 0.1794; neighbours 3 V at 2.81–3.94 Å, 11 Hf at 3.05–3.29 Å
Hf ×2 at 0.2555 0.0535 0.3970; neighbours 4 V at 2.84–3.52 Å, 10 Hf at 3.08–3.28 Å
Hf ×2 at 0.2961 0.2697 0.9626; neighbours 2 V at 2.78–3.94 Å, 12 Hf at 3.01–4.28 Å
Hf ×2 at 0.1854 0.6234 0.2572; neighbours 3 V at 2.72–3.07 Å, 12 Hf at 3.02–4.32 Å
V ×2 at 0.6848 0.5494 0.4061; neighbours 1 V at 2.37 Å, 12 Hf at 2.72–3.94 Å
Volume 103.1 Å³ per formula unit, formation energy 32 kJ/mol

### Re5Co2P12
Space group Pnnm (No. 58), 38 atoms in the conventional cell
Cell: a = 11.872 Å, b = 14.763 Å, c = 3.051 Å
Co ×4 at 0.1312 0.3444 0.0000; neighbours 6 P at 2.14–2.30 Å, 1 Re at 2.77 Å, 2 Co at 3.05 Å
Re ×4 at 0.3182 0.1000 0.0000; neighbours 6 P at 2.38–2.47 Å, 4 Re at 2.87–3.05 Å
Re ×4 at 0.9234 0.2586 0.0000; neighbours 6 P at 2.33–2.54 Å, 1 Co at 2.77 Å, 4 Re at 2.87–3.05 Å
Re ×2 at 0.5000 0.5000 0.0000; neighbours 6 P at 2.34–2.40 Å, 2 Re at 3.05 Å
P ×4 at 0.5767 0.2635 0.0000; neighbours 1 P at 2.24 Å, 2 Co at 2.30 Å, 2 Re at 2.40 Å
P ×4 at 0.6547 0.4013 0.0000; neighbours 1 P at 2.24 Å, 3 Re at 2.34–2.47 Å
P ×4 at 0.9000 0.0959 0.0000; neighbours 1 P at 2.28 Å, 3 Re at 2.40–2.42 Å
P ×4 at 0.7241 0.7426 0.0000; neighbours 1 Co at 2.14 Å, 3 Re at 2.33–2.38 Å
P ×4 at 0.9715 0.4264 0.0000; neighbours 1 Co at 2.25 Å, 1 P at 2.28 Å, 3 Re at 2.41–2.54 Å
P ×4 at 0.7121 0.0634 0.0000; neighbours 2 Co at 2.26 Å, 1 P at 2.28 Å, 1 Re at 2.44 Å
Volume 267.3 Å³ per formula unit, formation energy -810 kJ/mol

### Li4Co7O2F14
Space group Cm (No. 8), 54 atoms in the conventional cell
Cell: a = 10.028 Å, b = 6.231 Å, c = 10.736 Å, β = 116.64 °
Li ×2 at 0.1062 0.0000 0.6913; neighbours 4 F at 1.85–1.92 Å
Li ×2 at 0.4117 0.5000 0.8228; neighbours 4 F at 1.83–2.10 Å
Li ×2 at 0.3984 0.5000 0.3115; neighbours 4 F at 1.85–1.91 Å
Li ×2 at 0.0868 0.0000 0.1776; neighbours 4 F at 1.83–2.12 Å
Co ×4 at 0.2484 0.2500 0.0002; neighbours 2 O at 1.98 Å, 4 F at 2.04–2.16 Å
Co ×2 at 0.5840 0.0000 0.7130; neighbours 1 O at 1.86 Å, 3 F at 1.96–2.04 Å
Co ×2 at 0.4978 0.0000 0.9990; neighbours 2 O at 1.99 Å, 4 F at 2.12 Å
Co ×4 at 0.2518 0.7500 0.5004; neighbours 6 F at 1.99–2.14 Å
Co ×2 at 0.9193 0.5000 0.2879; neighbours 1 O at 1.86 Å, 3 F at 1.96–2.04 Å
O ×2 at 0.8726 0.5000 0.0994; neighbours 4 Co at 1.86–1.99 Å
O ×2 at 0.6245 0.0000 0.9001; neighbours 4 Co at 1.86–1.99 Å
F ×2 at 0.3880 0.5000 0.1350; neighbours 2 Li at 1.83–1.85 Å, 2 Co at 2.16 Å
F ×4 at 0.3539 0.2485 0.8751; neighbours 1 Li at 1.84 Å, 2 Co at 2.05–2.13 Å
F ×2 at 0.2758 0.0000 0.3748; neighbours 3 Co at 2.04–2.14 Å, 1 Li at 2.12 Å
F ×4 at 0.4738 0.7411 0.6201; neighbours 1 Li at 1.92 Å, 2 Co at 1.96–2.01 Å
F ×4 at 0.1409 0.7482 0.1230; neighbours 1 Li at 1.84 Å, 2 Co at 2.04–2.12 Å
F ×2 at 0.2310 0.0000 0.6052; neighbours 1 Li at 1.86 Å, 2 Co at 1.99 Å
F ×2 at 0.2721 0.5000 0.3951; neighbours 1 Li at 1.85 Å, 2 Co at 1.99 Å
F ×4 at 0.5298 0.7411 0.3799; neighbours 1 Li at 1.91 Å, 2 Co at 1.96–2.01 Å
F ×2 at 0.1096 0.0000 0.8654; neighbours 2 Li at 1.83–1.85 Å, 2 Co at 2.16 Å
F ×2 at 0.2271 0.5000 0.6253; neighbours 3 Co at 2.04–2.14 Å, 1 Li at 2.10 Å
Volume 299.8 Å³ per formula unit, formation energy -6143 kJ/mol